# Crystal structures (computed, machine-learned potential, ±0.05 eV/atom)

### Cs2Pt
Space group P6_3/mmc (No. 194), 6 atoms in the conventional cell
Cell: a = 5.745 Å, c = 7.637 Å
Cs ×2 at 0.6667 0.3333 0.2500; neighbours 5 Pt at 3.32–3.82 Å, 18 Cs at 3.83–5.75 Å
Cs ×2 at 0.0000 0.0000 0.0000; neighbours 14 Cs at 3.82–5.75 Å, 6 Pt at 3.83 Å
Pt ×2 at 0.6667 0.3333 0.7500; neighbours 11 Cs at 3.32–3.83 Å
Volume 109.2 Å³ per formula unit, formation energy 0.039 eV/atom

### Cs2Pt3S4
Space group Fmmm (No. 69), 36 atoms in the conventional cell
Cell: a = 6.387 Å, b = 10.840 Å, c = 13.403 Å
Cs ×8 at 0.0000 0.0000 0.6561; neighbours 8 S at 3.62–3.73 Å
Pt ×8 at 0.2500 0.7500 0.0000; neighbours 4 S at 2.35 Å
Pt ×4 at 0.5000 0.0000 0.5000; neighbours 4 S at 2.35 Å
S ×16 at 0.5000 0.6683 0.8895; neighbours 3 Pt at 2.35 Å, 4 Cs at 3.62–3.73 Å
Volume 232.0 Å³ per formula unit, formation energy -0.810 eV/atom